Relaxed crystal structures (computed, ±5 kJ/mol per atom)

### Mn5H8SO12
Space group P-1 (No. 2), 52 atoms in the conventional cell
Cell: a = 7.534 Å, b = 8.476 Å, c = 8.499 Å, α = 98.32 °, β = 101.38 °, γ = 102.21 °
Mn ×2 at 0.0118 0.6897 0.5851; neighbours 6 O at 2.13–2.56 Å
Mn ×2 at 0.9811 0.4366 0.8182; neighbours 6 O at 2.13–2.46 Å
Mn ×2 at 0.9887 0.0526 0.6933; neighbours 6 O at 2.15–2.29 Å
Mn ×2 at 0.3211 0.8633 0.0091; neighbours 6 O at 2.14–2.44 Å
Mn ×2 at 0.3008 0.2509 0.1113; neighbours 6 O at 2.09–2.44 Å
H ×2 at 0.2749 0.6233 0.7814; neighbours 1 O at 0.97 Å
H ×2 at 0.7215 0.4142 0.5482; neighbours 1 O at 0.96 Å
H ×2 at 0.2742 0.9867 0.5762; neighbours 1 O at 0.96 Å
H ×2 at 0.7124 0.7879 0.5986; neighbours 1 O at 0.97 Å
H ×2 at 0.2806 0.5173 0.0405; neighbours 1 O at 0.97 Å
H ×2 at 0.7108 0.1881 0.7125; neighbours 1 O at 0.97 Å
H ×2 at 0.0447 0.9517 0.9404; neighbours 1 O at 0.96 Å
H ×2 at 0.5617 0.1122 0.2581; neighbours 1 O at 0.96 Å
S ×2 at 0.6025 0.6594 0.2667; neighbours 4 O at 1.47–1.50 Å
O ×2 at 0.1715 0.6620 0.8118; neighbours 1 H at 0.97 Å, 3 Mn at 2.13 Å
O ×2 at 0.8560 0.4421 0.5717; neighbours 1 H at 0.96 Å, 3 Mn at 2.13–2.15 Å
O ×2 at 0.1453 0.9261 0.5494; neighbours 1 H at 0.96 Å, 3 Mn at 2.14–2.18 Å
O ×2 at 0.8209 0.8065 0.6888; neighbours 1 H at 0.97 Å, 3 Mn at 2.15–2.19 Å
O ×2 at 0.1714 0.4345 0.0432; neighbours 1 H at 0.97 Å, 3 Mn at 2.09–2.16 Å
O ×2 at 0.8167 0.1936 0.8009; neighbours 1 H at 0.97 Å, 3 Mn at 2.14–2.18 Å
O ×2 at 0.1875 0.2970 0.6912; neighbours 1 S at 1.50 Å, 3 Mn at 2.29–2.56 Å
O ×2 at 0.1494 0.0302 0.9246; neighbours 1 H at 0.96 Å, 3 Mn at 2.15–2.21 Å
O ×2 at 0.4889 0.0990 0.1486; neighbours 1 H at 0.96 Å, 3 Mn at 2.12–2.16 Å
O ×2 at 0.5381 0.4819 0.2617; neighbours 1 S at 1.47 Å, 1 Mn at 2.36 Å
O ×2 at 0.4655 0.3018 0.8962; neighbours 1 S at 1.49 Å, 2 Mn at 2.44 Å
O ×2 at 0.5376 0.7566 0.3907; neighbours 1 S at 1.47 Å
Volume 255.0 Å³ per formula unit, formation energy -4045 kJ/mol

---

### MnH6SO6
Space group P2_12_12_1 (No. 19), 56 atoms in the conventional cell
Cell: a = 5.591 Å, b = 9.504 Å, c = 9.643 Å
Mn ×4 at 0.7461 0.6852 0.7752; neighbours 6 O at 2.15–2.24 Å
H ×4 at 0.3241 0.7908 0.6551; neighbours 1 O at 0.98 Å
H ×4 at 0.5263 0.9011 0.6352; neighbours 1 O at 0.99 Å
H ×4 at 0.9867 0.8959 0.6274; neighbours 1 O at 0.99 Å
H ×4 at 0.9989 0.7568 0.5411; neighbours 1 O at 0.98 Å
H ×4 at 0.9351 0.4630 0.6153; neighbours 1 O at 0.98 Å
H ×4 at 0.6685 0.4736 0.5684; neighbours 1 O at 0.97 Å
S ×4 at 0.2414 0.6584 0.9372; neighbours 3 O at 1.53 Å
O ×4 at 0.7763 0.8682 0.9079; neighbours 1 S at 1.53 Å, 1 Mn at 2.17 Å
O ×4 at 0.0149 0.5739 0.9001; neighbours 1 S at 1.54 Å, 1 Mn at 2.20 Å
O ×4 at 0.4460 0.5785 0.8673; neighbours 1 S at 1.53 Å, 1 Mn at 2.15 Å
O ×4 at 0.4954 0.7987 0.6356; neighbours 2 H at 0.98 Å, 1 Mn at 2.22 Å
O ×4 at 0.0086 0.7933 0.6361; neighbours 2 H at 0.98 Å, 1 Mn at 2.24 Å
O ×4 at 0.7849 0.5122 0.6326; neighbours 2 H at 0.97 Å, 1 Mn at 2.15 Å
Volume 128.1 Å³ per formula unit, formation energy -1816 kJ/mol